Relaxed crystal structures (computed, ±0.7 kcal/mol per atom)

### ZnCu3Bi4O12
Space group P1 (No. 1), 20 atoms in the conventional cell
Cell: a = 6.559 Å, b = 6.798 Å, c = 7.087 Å, α = 109.29 °, β = 111.33 °, γ = 104.72 °
Zn ×1; neighbours 4 O at 1.94–2.09 Å
Cu ×1; neighbours 4 O at 1.93–1.97 Å
Cu ×1; neighbours 5 O at 1.91–2.46 Å
Cu ×1; neighbours 5 O at 1.94–2.32 Å
Bi ×1; neighbours 6 O at 2.05–2.16 Å
Bi ×1; neighbours 6 O at 2.03–2.16 Å
Bi ×1; neighbours 5 O at 2.12–2.52 Å
Bi ×1; neighbours 6 O at 2.10–2.74 Å
O ×1; neighbours 1 Cu at 2.00 Å, 3 Bi at 2.13–2.53 Å
O ×1; neighbours 1 Cu at 2.00 Å, 1 Zn at 2.03 Å, 2 Bi at 2.11–2.46 Å
O ×1; neighbours 1 Cu at 1.91 Å, 1 Bi at 2.05 Å, 1 Zn at 2.05 Å
O ×1; neighbours 2 Cu at 1.97–2.32 Å, 2 Bi at 2.06–2.35 Å
O ×1; neighbours 2 Cu at 2.04–2.46 Å, 2 Bi at 2.10–2.52 Å
O ×1; neighbours 1 Cu at 2.00 Å, 2 Bi at 2.14 Å
O ×1; neighbours 1 Cu at 1.93 Å, 2 Bi at 2.09–2.27 Å
O ×1; neighbours 1 Zn at 1.94 Å, 1 Cu at 2.09 Å, 2 Bi at 2.12–2.74 Å
O ×1; neighbours 1 Cu at 1.95 Å, 2 Bi at 2.07–2.27 Å
O ×1; neighbours 1 Cu at 1.94 Å, 1 Bi at 2.03 Å, 1 Zn at 2.09 Å
O ×1; neighbours 1 Cu at 1.94 Å, 2 Bi at 2.15 Å
O ×1; neighbours 1 Cu at 1.93 Å, 2 Bi at 2.08–2.34 Å
Volume 251.4 Å³ per formula unit, formation energy -430 kcal/mol

### ZnCuBi2O7
Space group P-1 (No. 2), 66 atoms in the conventional cell
Cell: a = 7.725 Å, b = 9.950 Å, c = 11.033 Å, α = 83.49 °, β = 89.55 °, γ = 84.35 °
Zn ×2; neighbours 5 O at 1.94–2.13 Å
Zn ×2; neighbours 5 O at 1.93–2.33 Å
Zn ×2; neighbours 6 O at 2.00–2.31 Å
Cu ×2; neighbours 5 O at 1.93–2.20 Å
Cu ×2; neighbours 4 O at 1.86–2.10 Å
Cu ×2; neighbours 5 O at 1.85–2.29 Å
Bi ×2; neighbours 6 O at 1.98–2.38 Å
Bi ×2; neighbours 6 O at 2.00–2.30 Å
Bi ×2; neighbours 6 O at 1.99–2.71 Å
Bi ×2; neighbours 6 O at 2.01–2.22 Å
Bi ×2; neighbours 6 O at 1.97–2.53 Å
Bi ×2; neighbours 6 O at 2.03–2.19 Å
O ×2; neighbours 1 Cu at 1.95 Å, 2 Bi at 2.10–2.23 Å, 1 Zn at 2.25 Å
O ×2; neighbours 1 Cu at 1.93 Å, 1 Bi at 2.00 Å, 1 Zn at 2.02 Å
O ×2; neighbours 1 Cu at 2.02 Å, 2 Bi at 2.08–2.10 Å
O ×2; neighbours 1 Zn at 1.93 Å, 1 Bi at 1.97 Å, 1 Cu at 2.29 Å
O ×2; neighbours 2 Zn at 1.94–2.06 Å, 1 Bi at 2.00 Å
O ×2; neighbours 1 Zn at 1.96 Å, 1 Bi at 2.01 Å, 1 Cu at 2.20 Å
O ×2; neighbours 3 Bi at 2.08–2.53 Å
O ×2; neighbours 1 Zn at 2.01 Å, 2 Bi at 2.12–2.19 Å
O ×2; neighbours 1 Cu at 2.02 Å, 2 Bi at 2.08–2.22 Å, 1 Zn at 2.33 Å
O ×2; neighbours 1 Bi at 1.99 Å, 2 Zn at 2.00–2.09 Å
O ×2; neighbours 1 Zn at 2.07 Å, 1 Cu at 2.10 Å, 2 Bi at 2.10–2.38 Å
O ×2; neighbours 1 Cu at 1.86 Å, 1 Bi at 2.02 Å, 1 Zn at 2.31 Å
O ×2; neighbours 1 Cu at 1.98 Å, 2 Bi at 2.11–2.21 Å
O ×2; neighbours 1 Cu at 1.85 Å, 1 Bi at 1.98 Å
O ×2; neighbours 3 Bi at 2.12–2.26 Å
O ×2; neighbours 1 Cu at 1.96 Å, 1 Zn at 2.13 Å, 2 Bi at 2.15–2.18 Å
O ×2; neighbours 1 Zn at 2.00 Å, 2 Bi at 2.06–2.19 Å
O ×2; neighbours 1 Cu at 1.99 Å, 2 Bi at 2.12–2.18 Å
O ×2; neighbours 1 Cu at 1.91 Å, 2 Bi at 2.03–2.71 Å
O ×2; neighbours 1 Zn at 2.03 Å, 2 Bi at 2.07–2.30 Å
O ×2; neighbours 1 Cu at 1.94 Å, 1 Bi at 2.01 Å, 1 Zn at 2.10 Å
Volume 139.7 Å³ per formula unit, formation energy -214 kcal/mol

### CuBiP2Se6
Space group R-3 (No. 148), 120 atoms in the conventional cell
Cell: a = 6.522 Å, c = 79.548 Å
Cu ×6; neighbours 3 Se at 2.39 Å
Cu ×6; neighbours 6 Se at 2.63–2.76 Å
Bi ×6; neighbours 6 Se at 2.89–2.98 Å
Bi ×6; neighbours 6 Se at 2.95 Å
P ×6; neighbours 3 Se at 2.19 Å, 1 P at 2.24 Å
P ×6; neighbours 3 Se at 2.18 Å, 1 P at 2.25 Å
P ×6; neighbours 3 Se at 2.19 Å, 1 P at 2.24 Å
P ×6; neighbours 3 Se at 2.20 Å, 1 P at 2.25 Å
Se ×18; neighbours 1 P at 2.19 Å, 1 Cu at 2.76 Å, 1 Bi at 2.95 Å
Se ×18; neighbours 1 P at 2.19 Å, 1 Cu at 2.63 Å, 1 Bi at 2.95 Å
Se ×18; neighbours 1 P at 2.18 Å, 1 Bi at 2.89 Å
Se ×18; neighbours 1 P at 2.20 Å, 1 Cu at 2.39 Å, 1 Bi at 2.98 Å
Volume 244.2 Å³ per formula unit, formation energy -47 kcal/mol

### Cu3Pb3Bi7S15
Space group Pnma (No. 62), 112 atoms in the conventional cell
Cell: a = 11.501 Å, b = 3.991 Å, c = 55.844 Å
Cu ×4; neighbours 4 S at 2.31–2.41 Å
Cu ×4; neighbours 4 S at 2.31–2.42 Å
Cu ×4; neighbours 4 S at 2.32–2.41 Å
Bi ×4; neighbours 7 S at 2.58–3.41 Å
Bi ×4; neighbours 6 S at 2.67–3.03 Å
Bi ×4; neighbours 6 S at 2.65–3.08 Å
Bi ×4; neighbours 6 S at 2.67–3.03 Å
Bi ×4; neighbours 5 S at 2.58–2.96 Å
Bi ×4; neighbours 6 S at 2.64–3.10 Å
Bi ×4; neighbours 6 S at 2.63–3.19 Å
Pb ×4; neighbours 7 S at 2.87–3.16 Å
Pb ×4; neighbours 7 S at 2.86–3.16 Å
Pb ×4; neighbours 7 S at 2.83–3.29 Å
S ×4; neighbours 1 Cu at 2.31 Å, 1 Pb at 2.87 Å, 4 Bi at 2.96–2.99 Å
S ×4; neighbours 2 Cu at 2.33 Å, 1 Bi at 2.64 Å, 2 Pb at 2.98 Å
S ×4; neighbours 3 Bi at 2.69–2.75 Å
S ×4; neighbours 3 Bi at 2.67–3.10 Å, 2 Pb at 3.16 Å
S ×4; neighbours 1 Cu at 2.32 Å, 3 Pb at 2.83–2.95 Å, 2 Bi at 2.94 Å
S ×4; neighbours 1 Cu at 2.31 Å, 1 Pb at 2.86 Å, 4 Bi at 2.97 Å
S ×4; neighbours 1 Cu at 2.41 Å, 5 Bi at 2.72–3.41 Å
S ×4; neighbours 2 Cu at 2.33 Å, 1 Bi at 2.63 Å, 2 Pb at 2.99 Å
S ×4; neighbours 1 Cu at 2.42 Å, 3 Bi at 2.71–3.03 Å
S ×4; neighbours 3 Bi at 2.67–3.08 Å, 2 Pb at 3.16 Å
S ×4; neighbours 3 Bi at 2.68–2.75 Å
S ×4; neighbours 3 Bi at 2.58–3.00 Å, 2 Pb at 2.92 Å
S ×4; neighbours 2 Cu at 2.33 Å, 1 Bi at 2.65 Å, 2 Pb at 2.97 Å
S ×4; neighbours 1 Cu at 2.41 Å, 3 Bi at 2.72–3.19 Å, 2 Pb at 3.29 Å
S ×4; neighbours 3 Bi at 2.58–3.00 Å, 2 Pb at 2.91 Å
Volume 640.9 Å³ per formula unit, formation energy -225 kcal/mol